Crystal structure (calculated, ±0.05 eV/atom)

LaNi4Zn
Space group P-6m2 (No. 187), 6 atoms in the conventional cell
Cell: a = 5.112 Å, c = 3.936 Å
La ×1 at 0.0000 0.0000 0.0000; neighbours 15 Ni at 2.95–3.23 Å, 3 Zn at 2.95 Å, 8 La at 3.94–5.11 Å
Zn ×1 at 0.3333 0.6667 0.0000; neighbours 9 Ni at 2.47–2.95 Å, 3 La at 2.95 Å
Ni ×1 at 0.6667 0.3333 0.0000; neighbours 6 Ni at 2.45 Å, 3 Zn at 2.95 Å, 3 La at 2.95 Å
Ni ×3 at 0.9944 0.4972 0.5000; neighbours 6 Ni at 2.45–2.60 Å, 2 Zn at 2.47 Å, 4 La at 3.23 Å
Volume 89.1 Å³ per formula unit, formation energy -0.321 eV/atom


Crystal structures (±0.03 eV/atom)

CaSnO3
Space group R-3 (No. 148), 30 atoms in the conventional cell
Cell: a = 5.474 Å, c = 15.229 Å
Ca ×6; neighbours 6 O at 2.28–2.44 Å
Sn ×6; neighbours 6 O at 2.04–2.11 Å
O ×18; neighbours 2 Sn at 2.04–2.11 Å, 2 Ca at 2.28–2.44 Å
Volume 65.9 Å³ per formula unit, formation energy -2.598 eV/atom

BaSr7Mn2Ti6O24
Space group Cm (No. 8), 80 atoms in the conventional cell
Cell: a = 10.963 Å, b = 10.956 Å, c = 7.777 Å, β = 90.10 °
Ba ×2; neighbours 12 O at 2.76–2.79 Å
Sr ×4; neighbours 12 O at 2.69–2.82 Å
Sr ×4; neighbours 12 O at 2.65–2.78 Å
Sr ×2; neighbours 12 O at 2.72–2.78 Å
Sr ×2; neighbours 12 O at 2.63–2.82 Å
Sr ×2; neighbours 12 O at 2.65–2.80 Å
Ti ×4; neighbours 6 O at 1.90–2.05 Å
Ti ×4; neighbours 6 O at 1.89–2.04 Å
Ti ×2; neighbours 6 O at 1.88–2.01 Å
Ti ×2; neighbours 6 O at 1.86–2.03 Å
Mn ×2; neighbours 6 O at 1.87–2.00 Å
Mn ×2; neighbours 6 O at 1.87–2.03 Å
O ×4; neighbours 1 Mn at 1.87 Å, 1 Ti at 2.05 Å, 3 Sr at 2.65–2.73 Å, 1 Ba at 2.79 Å
O ×4; neighbours 1 Mn at 1.87 Å, 1 Ti at 2.04 Å, 3 Sr at 2.68–2.76 Å, 1 Ba at 2.77 Å
O ×4; neighbours 2 Ti at 1.90–2.00 Å, 3 Sr at 2.72–2.82 Å, 1 Ba at 2.79 Å
O ×4; neighbours 2 Ti at 1.90–1.99 Å, 3 Sr at 2.75–2.78 Å, 1 Ba at 2.76 Å
O ×4; neighbours 1 Ti at 1.90 Å, 1 Mn at 1.94 Å, 4 Sr at 2.69–2.79 Å
O ×4; neighbours 1 Ti at 1.91 Å, 1 Mn at 1.93 Å, 4 Sr at 2.69–2.78 Å
O ×4; neighbours 2 Ti at 1.90–1.97 Å, 4 Sr at 2.70–2.82 Å
O ×4; neighbours 2 Ti at 1.90–1.96 Å, 4 Sr at 2.72–2.79 Å
O ×2; neighbours 2 Mn at 1.89–2.03 Å, 3 Sr at 2.63–2.71 Å, 1 Ba at 2.78 Å
O ×2; neighbours 2 Mn at 1.87–2.00 Å, 4 Sr at 2.65–2.77 Å
O ×4; neighbours 2 Ti at 1.91–2.00 Å, 3 Sr at 2.69–2.80 Å, 1 Ba at 2.78 Å
O ×4; neighbours 2 Ti at 1.89–1.98 Å, 4 Sr at 2.70–2.78 Å
O ×2; neighbours 2 Ti at 1.88–2.03 Å, 3 Sr at 2.76 Å, 1 Ba at 2.79 Å
O ×2; neighbours 2 Ti at 1.86–2.01 Å, 4 Sr at 2.75–2.80 Å
Volume 467.0 Å³ per formula unit, formation energy -3.236 eV/atom

Pr16Si16N27Cl3O14
Space group P1 (No. 1), 152 atoms in the conventional cell
Cell: a = 10.352 Å, b = 10.370 Å, c = 20.678 Å, α = 90.19 °, β = 90.16 °, γ = 90.34 °
Pr: neighbours 1 to 5 O at 2.08–3.33 Å, 2 to 6 N at 2.23–3.36 Å, 0 to 1 Cl at 2.86–3.23 Å, 0 to 2 Si at 2.93 Å
Si: neighbours 0 to 2 O at 1.62–1.76 Å, 2 to 4 N at 1.66–1.79 Å, 0 to 1 Pr at 2.93 Å
N: neighbours 1 to 2 Si at 1.66–1.79 Å, 1 to 4 Pr at 2.23–3.36 Å
Cl: neighbours 3 to 4 Pr at 2.86–3.23 Å
O: neighbours 0 to 2 Si at 1.62–1.76 Å, 2 to 4 Pr at 2.08–3.33 Å
Volume 1109.9 Å³ per formula unit, formation energy -2.162 eV/atom

Li6MnFe5B6O18
Space group Cm (No. 8), 72 atoms in the conventional cell
Cell: a = 16.135 Å, b = 6.179 Å, c = 8.068 Å, β = 119.83 °
Li ×4; neighbours 4 O at 1.94–1.96 Å
Li ×4; neighbours 4 O at 1.94–1.97 Å
Li ×4; neighbours 4 O at 1.92–1.96 Å
Mn ×2; neighbours 5 O at 2.06–2.14 Å
Fe ×2; neighbours 5 O at 2.00–2.12 Å
Fe ×2; neighbours 5 O at 2.03–2.11 Å
Fe ×2; neighbours 5 O at 1.99–2.13 Å
Fe ×2; neighbours 5 O at 2.00–2.12 Å
Fe ×2; neighbours 5 O at 2.02–2.12 Å
B ×4; neighbours 3 O at 1.37 Å
B ×4; neighbours 3 O at 1.38 Å
B ×2; neighbours 3 O at 1.38 Å
B ×2; neighbours 3 O at 1.38 Å
O ×2; neighbours 1 B at 1.38 Å, 2 Li at 1.96 Å, 1 Fe at 2.02 Å
O ×2; neighbours 1 B at 1.38 Å, 2 Li at 1.96 Å, 1 Fe at 2.00 Å
O ×4; neighbours 1 B at 1.38 Å, 1 Li at 1.95 Å, 2 Fe at 2.09 Å
O ×2; neighbours 1 B at 1.38 Å, 2 Li at 1.97 Å, 1 Fe at 2.00 Å
O ×2; neighbours 1 B at 1.38 Å, 2 Li at 1.95 Å, 1 Fe at 2.03 Å
O ×4; neighbours 1 B at 1.37 Å, 1 Li at 1.95 Å, 1 Fe at 2.09 Å, 1 Mn at 2.14 Å
O ×4; neighbours 1 B at 1.38 Å, 1 Li at 1.96 Å, 2 Fe at 2.09 Å
O ×4; neighbours 1 B at 1.38 Å, 1 Li at 1.94 Å, 2 Fe at 2.11 Å
O ×2; neighbours 1 B at 1.38 Å, 2 Li at 1.96 Å, 1 Fe at 1.99 Å
O ×2; neighbours 1 B at 1.38 Å, 2 Li at 1.95 Å, 1 Mn at 2.06 Å
O ×4; neighbours 1 B at 1.38 Å, 1 Li at 1.92 Å, 2 Fe at 2.12 Å
O ×4; neighbours 1 B at 1.38 Å, 1 Li at 1.94 Å, 1 Fe at 2.13 Å, 1 Mn at 2.14 Å
Volume 348.9 Å³ per formula unit, formation energy -2.283 eV/atom